Crystal structures (computed, ±1.2 kcal/mol per atom)

Ag64CuHg3As16S60
Space group P1 (No. 1), 144 atoms in the conventional cell
Cell: a = 14.952 Å, b = 14.979 Å, c = 15.469 Å, α = 89.22 °, β = 89.95 °, γ = 60.09 °
Cu: neighbours 2 S at 2.22 Å
Ag: neighbours 2 to 4 S at 2.44–3.23 Å
Hg: neighbours 4 to 5 S at 2.39–3.27 Å
As: neighbours 3 S at 2.24–2.25 Å
S: neighbours 0 to 1 As at 2.24–2.25 Å, 3 to 7 Ag at 2.44–3.23 Å, 0 to 1 Hg at 2.39–3.27 Å, 0 to 1 Cu at 2.22 Å
Volume 3002.6 Å³ per formula unit, formation energy -539 kcal/mol

---

CrH17N4Cl2O3
Space group P2_1/c (No. 14), 108 atoms in the conventional cell
Cell: a = 9.260 Å, b = 10.019 Å, c = 13.022 Å, β = 126.40 °
Cr ×4 at 0.8532 0.4301 0.3802; neighbours 2 O at 1.96 Å, 4 N at 2.07–2.09 Å
H ×4 at 0.9332 0.3899 0.6004; neighbours 1 O at 0.97 Å
H ×4 at 0.7867 0.2021 0.4378; neighbours 1 N at 1.02 Å
H ×4 at 0.7127 0.1936 0.2872; neighbours 1 N at 1.02 Å
H ×4 at 0.5909 0.2653 0.3249; neighbours 1 N at 1.02 Å
H ×4 at 0.5830 0.4166 0.1374; neighbours 1 N at 1.02 Å
H ×4 at 0.7686 0.4306 0.1475; neighbours 1 N at 1.02 Å
H ×4 at 0.6764 0.5630 0.1615; neighbours 1 N at 1.02 Å
H ×4 at 0.1046 0.3808 0.3480; neighbours 1 N at 1.02 Å
H ×4 at 0.9615 0.2570 0.2880; neighbours 1 N at 1.02 Å
H ×4 at 0.1177 0.2641 0.4420; neighbours 1 N at 1.02 Å
H ×4 at 0.6531 0.5152 0.4504; neighbours 1 N at 1.02 Å
H ×4 at 0.5297 0.5102 0.2950; neighbours 1 N at 1.02 Å
H ×4 at 0.6695 0.6354 0.3711; neighbours 1 N at 1.02 Å
H ×4 at 0.8756 0.0115 0.5346; neighbours 1 O at 0.97 Å
H ×4 at 0.0457 0.0986 0.6151; neighbours 1 O at 0.97 Å
H ×4 at 0.4869 0.2981 0.4611; neighbours 1 O at 0.97 Å
H ×4 at 0.3470 0.3136 0.3154; neighbours 1 O at 0.97 Å
N ×4 at 0.7188 0.2535 0.3533; neighbours 3 H at 1.02 Å, 1 Cr at 2.07 Å
N ×4 at 0.7039 0.4639 0.1842; neighbours 3 H at 1.02 Å, 1 Cr at 2.09 Å
N ×4 at 0.0303 0.3211 0.3636; neighbours 3 H at 1.02 Å, 1 Cr at 2.08 Å
N ×4 at 0.6545 0.5348 0.3740; neighbours 3 H at 1.02 Å, 1 Cr at 2.08 Å
Cl ×4 at 0.7274 0.3995 0.6337
Cl ×4 at 0.2990 0.3746 0.1221
O ×4 at 0.0018 0.4070 0.5671; neighbours 1 H at 0.97 Å, 2 Cr at 1.96 Å
O ×4 at 0.9236 0.0903 0.5886; neighbours 2 H at 0.97 Å
O ×4 at 0.3973 0.2495 0.3840; neighbours 2 H at 0.97 Å
Volume 243.1 Å³ per formula unit, formation energy -490 kcal/mol

---

Mg2CdCl6O12
Space group P1 (No. 1), 42 atoms in the conventional cell
Cell: a = 6.984 Å, b = 7.374 Å, c = 16.174 Å, α = 81.97 °, β = 83.15 °, γ = 77.35 °
Mg ×1 at 0.2664 0.5899 0.4627; neighbours 3 O at 1.99–2.04 Å, 2 Cl at 2.37–2.68 Å
Mg ×1 at 0.7080 0.4978 0.9460; neighbours 3 O at 1.97–2.00 Å, 3 Cl at 2.41–2.99 Å
Mg ×1 at 0.0818 0.9792 0.9729; neighbours 3 O at 1.94–2.09 Å, 3 Cl at 2.43–3.02 Å
Mg ×1 at 0.8969 0.0775 0.4357; neighbours 3 O at 1.97–2.04 Å, 2 Cl at 2.46 Å
Cd ×1 at 0.8596 0.5464 0.3926; neighbours 3 O at 2.34–2.45 Å, 3 Cl at 2.50–2.58 Å
Cd ×1 at 0.2581 0.5878 0.8793; neighbours 2 O at 2.29–2.44 Å, 3 Cl at 2.43–2.61 Å
Cl ×1 at 0.5178 0.9402 0.9213; neighbours 2 O at 1.55–1.59 Å, 1 Mg at 3.02 Å
Cl ×1 at 0.7398 0.2026 0.0937; neighbours 2 O at 1.56 Å, 1 Mg at 2.99 Å
Cl ×1 at 0.9936 0.5885 0.0678; neighbours 2 O at 1.55–1.59 Å
Cl ×1 at 0.2957 0.1978 0.3983; neighbours 2 O at 1.55–1.59 Å
Cl ×1 at 0.8610 0.7288 0.5823; neighbours 2 O at 1.55–1.58 Å
Cl ×1 at 0.6101 0.3503 0.5684; neighbours 2 O at 1.55–1.58 Å
Cl ×1 at 0.8517 0.2931 0.3059; neighbours 1 Mg at 2.46 Å, 1 Cd at 2.50 Å
Cl ×1 at 0.0426 0.8186 0.3520; neighbours 2 Mg at 2.46–2.68 Å, 1 Cd at 2.58 Å
Cl ×1 at 0.5251 0.7549 0.4219; neighbours 1 Mg at 2.37 Å, 1 Cd at 2.53 Å
Cl ×1 at 0.0531 0.8970 0.8349; neighbours 1 Mg at 2.43 Å, 1 Cd at 2.47 Å
Cl ×1 at 0.5615 0.3821 0.8327; neighbours 1 Cd at 2.43 Å, 1 Mg at 2.53 Å
Cl ×1 at 0.0378 0.3383 0.9036; neighbours 2 Mg at 2.41–2.69 Å, 1 Cd at 2.61 Å
O ×1 at 0.5750 0.8663 0.2084; neighbours 1 O at 1.21 Å
O ×1 at 0.4504 0.4966 0.2096; neighbours 1 O at 1.21 Å
O ×1 at 0.2646 0.1946 0.1668; neighbours 1 O at 1.21 Å
O ×1 at 0.6242 0.9766 0.7239; neighbours 1 O at 1.21 Å
O ×1 at 0.0292 0.3303 0.6940; neighbours 1 O at 1.21 Å
O ×1 at 0.3628 0.7065 0.6710; neighbours 1 O at 1.21 Å
O ×1 at 0.9896 0.5928 0.5201; neighbours 1 Cl at 1.58 Å, 1 Mg at 2.04 Å, 1 Cd at 2.44 Å
O ×1 at 0.2144 0.4175 0.3877; neighbours 1 Cl at 1.59 Å, 1 Mg at 1.99 Å, 1 Cd at 2.45 Å
O ×1 at 0.3894 0.4012 0.5517; neighbours 1 Cl at 1.55 Å, 1 Mg at 1.99 Å
O ×1 at 0.5964 0.3164 0.0288; neighbours 1 Cl at 1.56 Å, 1 Mg at 1.97 Å
O ×1 at 0.5272 0.7318 0.9026; neighbours 1 Cl at 1.59 Å, 1 Mg at 2.00 Å, 1 Cd at 2.44 Å
O ×1 at 0.7937 0.6336 0.0295; neighbours 1 Cl at 1.55 Å, 1 Mg at 2.00 Å
O ×1 at 0.8602 0.0220 0.0569; neighbours 1 Cl at 1.56 Å, 1 Mg at 1.94 Å
O ×1 at 0.1446 0.6898 0.0071; neighbours 1 Cl at 1.59 Å, 1 Mg at 2.09 Å, 1 Cd at 2.29 Å
O ×1 at 0.3527 0.9886 0.9926; neighbours 1 Cl at 1.55 Å, 1 Mg at 1.97 Å
O ×1 at 0.8055 0.9308 0.5383; neighbours 1 Cl at 1.55 Å, 1 Mg at 1.97 Å
O ×1 at 0.7386 0.3130 0.4831; neighbours 1 Cl at 1.58 Å, 1 Mg at 2.04 Å, 1 Cd at 2.34 Å
O ×1 at 0.1553 0.1084 0.4656; neighbours 1 Cl at 1.55 Å, 1 Mg at 1.99 Å
O ×1 at 0.7322 0.7640 0.2194; neighbours 1 O at 1.21 Å
O ×1 at 0.3007 0.5971 0.1869; neighbours 1 O at 1.21 Å
O ×1 at 0.1801 0.0703 0.1630; neighbours 1 O at 1.21 Å
O ×1 at 0.4579 0.0615 0.7154; neighbours 1 O at 1.21 Å
O ×1 at 0.0169 0.2101 0.6526; neighbours 1 O at 1.21 Å
O ×1 at 0.2780 0.8097 0.6161; neighbours 1 O at 1.21 Å
Volume 400.7 Å³ per formula unit, formation energy -333 kcal/mol

---

Li6BeZrF12
Space group I4_1/amd (No. 141), 80 atoms in the conventional cell, origin choice 2
Cell: a = 6.510 Å, c = 18.344 Å
Li ×8 at 0.5000 0.2500 0.8533; neighbours 6 F at 1.88–2.11 Å
Li ×16 at 0.7339 0.5000 0.5000; neighbours 6 F at 1.80–2.25 Å
Zr ×4 at 0.0000 0.7500 0.6250; neighbours 8 F at 2.06–2.16 Å
Be ×4 at 0.5000 0.7500 0.3750; neighbours 4 F at 1.56 Å
F ×16 at 0.8072 0.2500 0.8244; neighbours 1 Be at 1.56 Å, 3 Li at 2.07 Å
F ×16 at 0.2137 0.7500 0.8275; neighbours 3 Li at 1.88–2.25 Å, 1 Zr at 2.06 Å
F ×16 at 0.5000 0.9798 0.7902; neighbours 3 Li at 1.80–2.11 Å, 1 Zr at 2.16 Å
Volume 194.4 Å³ per formula unit, formation energy -1602 kcal/mol

---

Ag2CuMnO4
Space group P2/m (No. 10), 8 atoms in the conventional cell
Cell: a = 5.411 Å, b = 2.889 Å, c = 6.466 Å, β = 111.34 °
Mn ×1 at 0.0000 0.5000 0.5000; neighbours 6 O at 1.89–1.93 Å
Cu ×1 at 0.5000 0.0000 0.5000; neighbours 6 O at 1.97–2.35 Å
Ag ×1 at 0.0000 0.0000 0.0000; neighbours 2 O at 2.03 Å
Ag ×1 at 0.5000 0.5000 0.0000; neighbours 2 O at 2.12 Å
O ×2 at 0.3802 0.5000 0.6485; neighbours 1 Mn at 1.93 Å, 2 Cu at 1.97 Å, 1 Ag at 2.12 Å
O ×2 at 0.9638 0.0000 0.6761; neighbours 2 Mn at 1.89 Å, 1 Ag at 2.03 Å, 1 Cu at 2.35 Å
Volume 94.1 Å³ per formula unit, formation energy -183 kcal/mol

---

Eu3TaO6
Space group Fm-3m (No. 225), 40 atoms in the conventional cell
Cell: a = 8.388 Å
Eu ×8 at 0.2500 0.7500 0.7500; neighbours 12 O at 2.97 Å
Eu ×4 at 0.0000 0.0000 0.0000; neighbours 6 O at 2.22 Å
Ta ×4 at 0.0000 0.0000 0.5000; neighbours 6 O at 1.97 Å
O ×24 at 0.0000 0.0000 0.2651; neighbours 1 Ta at 1.97 Å, 5 Eu at 2.22–2.97 Å
Volume 147.6 Å³ per formula unit, formation energy -754 kcal/mol

---

Ta3Fe8Si
Space group P3m1 (No. 156), 12 atoms in the conventional cell
Cell: a = 4.785 Å, c = 7.734 Å
Ta ×1 at 0.3333 0.6667 0.4437; neighbours 12 Fe at 2.74–2.81 Å, 3 Si at 2.89 Å, 1 Ta at 2.93 Å
Ta ×1 at 0.3333 0.6667 0.0645; neighbours 12 Fe at 2.79 Å, 4 Ta at 2.93–2.97 Å
Ta ×1 at 0.0000 0.0000 0.9246; neighbours 12 Fe at 2.75–2.88 Å, 1 Si at 2.88 Å, 3 Ta at 2.97 Å
Fe ×1 at 0.6667 0.3333 0.5008; neighbours 6 Fe at 2.38 Å, 3 Si at 2.79 Å, 3 Ta at 2.80 Å
Fe ×1 at 0.6667 0.3333 0.0055; neighbours 6 Fe at 2.38–2.42 Å, 6 Ta at 2.80–2.83 Å
Fe ×3 at 0.4979 0.5021 0.7503; neighbours 6 Fe at 2.36–2.42 Å, 4 Ta at 2.74–2.79 Å, 2 Si at 2.84 Å
Fe ×3 at 0.8368 0.1632 0.2527; neighbours 6 Fe at 2.34–2.44 Å, 1 Si at 2.68 Å, 5 Ta at 2.80–2.88 Å
Si ×1 at 0.0000 0.0000 0.5520; neighbours 12 Fe at 2.68–2.84 Å, 4 Ta at 2.88 Å
Volume 153.4 Å³ per formula unit, formation energy -32 kcal/mol

---

ZnCuPbLa3Rh2O12
Space group P1 (No. 1), 20 atoms in the conventional cell
Cell: a = 5.415 Å, b = 5.599 Å, c = 7.995 Å, α = 90.60 °, β = 90.97 °, γ = 90.37 °
La ×1 at 0.5084 0.0543 0.2407; neighbours 11 O at 2.40–3.36 Å
La ×1 at 0.0218 0.4504 0.7567; neighbours 10 O at 2.35–3.28 Å
La ×1 at 0.4866 0.9476 0.7501; neighbours 10 O at 2.37–3.25 Å
Zn ×1 at 0.0011 0.0029 0.5003; neighbours 6 O at 2.03–2.14 Å
Cu ×1 at 0.5042 0.5044 0.0049; neighbours 6 O at 1.96–2.26 Å
Rh ×1 at 0.4909 0.5027 0.4948; neighbours 6 O at 1.96–2.05 Å
Rh ×1 at 0.0081 0.0015 0.0046; neighbours 6 O at 2.01–2.09 Å
Pb ×1 at 0.9691 0.5642 0.2560; neighbours 8 O at 2.16–2.95 Å
O ×1 at 0.0801 0.9397 0.2472; neighbours 1 Rh at 2.01 Å, 1 Zn at 2.10 Å, 1 Pb at 2.19 Å, 2 La at 2.40–3.17 Å
O ×1 at 0.3566 0.4732 0.2644; neighbours 1 Rh at 1.97 Å, 1 Pb at 2.16 Å, 1 Cu at 2.24 Å, 2 La at 2.50–3.36 Å
O ×1 at 0.9178 0.0277 0.7534; neighbours 1 Rh at 2.07 Å, 1 Zn at 2.08 Å, 4 La at 2.37–3.28 Å
O ×1 at 0.5944 0.5178 0.7306; neighbours 1 Rh at 1.96 Å, 1 Cu at 2.26 Å, 4 La at 2.35–3.25 Å
O ×1 at 0.8117 0.3098 0.0646; neighbours 1 Cu at 2.05 Å, 1 Rh at 2.09 Å, 1 Pb at 2.23 Å, 2 La at 2.61–2.85 Å
O ×1 at 0.6915 0.7834 0.4402; neighbours 1 Rh at 1.96 Å, 1 Zn at 2.12 Å, 2 La at 2.42–2.88 Å, 1 Pb at 2.45 Å
O ×1 at 0.2002 0.7000 0.5531; neighbours 1 Rh at 1.99 Å, 1 Zn at 2.06 Å, 2 La at 2.37–2.58 Å, 1 Pb at 2.76 Å
O ×1 at 0.3154 0.2060 0.9592; neighbours 1 Cu at 1.98 Å, 1 Rh at 2.05 Å, 3 La at 2.40–2.65 Å
O ×1 at 0.2185 0.7163 0.9489; neighbours 1 Cu at 2.00 Å, 1 Rh at 2.02 Å, 3 La at 2.36–3.35 Å, 1 Pb at 2.95 Å
O ×1 at 0.3069 0.2066 0.5450; neighbours 1 Rh at 1.98 Å, 1 Zn at 2.03 Å, 3 La at 2.40–2.81 Å
O ×1 at 0.7975 0.3126 0.4292; neighbours 1 Rh at 2.05 Å, 1 Zn at 2.14 Å, 1 Pb at 2.20 Å, 2 La at 2.58–2.96 Å
O ×1 at 0.7193 0.7788 0.0560; neighbours 1 Cu at 1.96 Å, 1 Rh at 2.04 Å, 1 Pb at 2.41 Å, 2 La at 2.43–2.90 Å
Volume 242.3 Å³ per formula unit, formation energy -952 kcal/mol